# Relaxed crystal structures (calculated, from a machine-learned potential, ±0.05 eV/atom)

Ca6MnN5
Space group P6_3/mcm (No. 193), 24 atoms in the conventional cell
Cell: a = 6.204 Å, c = 12.263 Å
Ca ×12 at 0.3948 0.3948 0.3813; neighbours 5 N at 2.40–2.72 Å
Mn ×2 at 0.0000 0.0000 0.2500; neighbours 3 N at 1.79 Å
N ×6 at 0.0000 0.2881 0.2500; neighbours 1 Mn at 1.79 Å, 6 Ca at 2.54–2.72 Å
N ×4 at 0.3333 0.6667 0.0000; neighbours 6 Ca at 2.40 Å
Volume 204.4 Å³ per formula unit, formation energy -0.880 eV/atom
Same arrangement of atoms: Ca6GaN5, Sr6GaN5

---

NaMgCl3
Space group R-3 (No. 148), 30 atoms in the conventional cell
Cell: a = 6.476 Å, c = 18.388 Å
Na ×6 at 0.0000 0.0000 0.8540; neighbours 6 Cl at 2.70–2.86 Å
Mg ×6 at 0.6667 0.3333 0.9939; neighbours 6 Cl at 2.48–2.52 Å
Cl ×18 at 0.0096 0.6372 0.9230; neighbours 2 Mg at 2.48–2.52 Å, 2 Na at 2.70–2.86 Å
Volume 111.3 Å³ per formula unit, formation energy -2.187 eV/atom
Same arrangement of atoms: NiMnO3, CaSnS3

---

SmDyIn2
Space group Fm-3m (No. 225), 16 atoms in the conventional cell
Cell: a = 7.502 Å
Sm ×4 at 0.0000 0.0000 0.0000; neighbours 8 In at 3.25 Å, 6 Dy at 3.75 Å
Dy ×4 at 0.0000 0.5000 0.0000; neighbours 8 In at 3.25 Å, 6 Sm at 3.75 Å
In ×8 at 0.7500 0.7500 0.2500; neighbours 4 Sm at 3.25 Å, 4 Dy at 3.25 Å
Volume 105.6 Å³ per formula unit, formation energy -0.606 eV/atom
Same arrangement of atoms: Mg2HoEr, SmDyHg2, Li2AuBi, CaHoZn2

---

Ag3P2O8
Space group R3 (No. 146), 39 atoms in the conventional cell
Cell: a = 7.633 Å, c = 10.863 Å
Ag ×9 at 0.2734 0.2684 0.2529; neighbours 4 O at 2.10–2.23 Å
P ×3 at 0.3333 0.6667 0.6858; neighbours 4 O at 1.48–1.56 Å
P ×3 at 0.3333 0.6667 0.1480; neighbours 4 O at 1.52–1.65 Å
O ×3 at 0.3333 0.6667 0.5495; neighbours 1 P at 1.48 Å
O ×9 at 0.1655 0.2084 0.0716; neighbours 1 P at 1.56 Å, 2 Ag at 2.10–2.12 Å
O ×9 at 0.4583 0.5710 0.1877; neighbours 1 P at 1.52 Å, 1 Ag at 2.14 Å
O ×3 at 0.3333 0.6667 0.9965; neighbours 1 P at 1.65 Å, 3 Ag at 2.23 Å
Volume 182.7 Å³ per formula unit, formation energy -1.273 eV/atom

# Relaxed crystal structure (±0.03 eV per atom)

### NaCrCAsO7
Space group P1 (No. 1), 22 atoms in the conventional cell
Cell: a = 5.078 Å, b = 6.256 Å, c = 8.881 Å, α = 87.60 °, β = 87.17 °, γ = 86.64 °
Na ×1 at 0.8155 0.5478 0.1861; neighbours 8 O at 2.34–2.99 Å
Na ×1 at 0.1073 0.0542 0.8632; neighbours 5 O at 2.33–2.64 Å
Cr ×1 at 0.2420 0.2364 0.3293; neighbours 6 O at 1.81–1.97 Å
Cr ×1 at 0.7701 0.7274 0.6671; neighbours 6 O at 1.82–1.97 Å
As ×1 at 0.2936 0.7326 0.4340; neighbours 4 O at 1.67–1.70 Å
As ×1 at 0.7179 0.2467 0.5636; neighbours 4 O at 1.67–1.70 Å
C ×1 at 0.3878 0.2373 0.0737; neighbours 3 O at 1.21–1.34 Å
C ×1 at 0.6137 0.7675 0.9188; neighbours 3 O at 1.22–1.34 Å
O ×1 at 0.5166 0.7655 0.0470; neighbours 1 C at 1.22 Å, 1 Na at 2.34 Å
O ×1 at 0.1370 0.2526 0.1178; neighbours 1 C at 1.31 Å, 1 Cr at 1.97 Å, 2 Na at 2.47–2.64 Å
O ×1 at 0.5361 0.2282 0.1952; neighbours 1 C at 1.34 Å, 1 Cr at 1.86 Å, 1 Na at 2.52 Å
O ×1 at 0.1727 0.9561 0.3394; neighbours 1 As at 1.70 Å, 1 Cr at 1.81 Å
O ×1 at 0.2664 0.5468 0.3067; neighbours 1 As at 1.67 Å, 1 Cr at 1.95 Å, 2 Na at 2.57–2.94 Å
O ×1 at 0.8957 0.3193 0.4077; neighbours 1 As at 1.68 Å, 1 Cr at 1.91 Å, 1 Na at 2.42 Å
O ×1 at 0.6118 0.7514 0.4712; neighbours 1 As at 1.68 Å, 1 Cr at 1.95 Å, 1 Na at 2.99 Å
O ×1 at 0.4048 0.2176 0.5212; neighbours 1 As at 1.67 Å, 1 Cr at 1.93 Å
O ×1 at 0.1171 0.6801 0.5938; neighbours 1 As at 1.67 Å, 1 Cr at 1.86 Å
O ×1 at 0.8521 0.0320 0.6545; neighbours 1 As at 1.67 Å, 1 Cr at 1.97 Å, 1 Na at 2.33 Å
O ×1 at 0.7236 0.4423 0.6906; neighbours 1 As at 1.70 Å, 1 Cr at 1.82 Å
O ×1 at 0.4777 0.8088 0.7949; neighbours 1 C at 1.34 Å, 1 Cr at 1.88 Å, 1 Na at 2.43 Å
O ×1 at 0.8638 0.7262 0.8798; neighbours 1 C at 1.31 Å, 1 Cr at 1.97 Å, 2 Na at 2.45–2.90 Å
O ×1 at 0.4767 0.2275 0.9446; neighbours 1 C at 1.21 Å, 1 Na at 2.38 Å
Volume 140.5 Å³ per formula unit, formation energy -18.47 eV per formula unit